LiCo2C2O7 polymorphs (calculated, machine-learned potential, ±8 kJ/mol)

1) Cc, 147.2 Å³ per formula unit, relative energy 18.0 kJ/mol; a = 4.741 Å, b = 8.174 Å, c = 15.210 Å, β = 92.2 °
   Li: 6 O at 2.06–2.17 Å
   Co: 4 O at 1.69–1.98 Å
   C: 3 O at 1.28 Å
   O: 0 to 1 C at 1.28 Å, 1 to 2 Co at 1.69–1.98 Å, 0 to 1 Li at 2.06–2.17 Å

2) P2_1/c, 140.2 Å³ per formula unit, relative energy 0.0 kJ/mol; a = 9.550 Å, b = 6.136 Å, c = 10.171 Å, β = 109.8 °
   Li: 4 O at 1.91–2.16 Å
   Co: 5 to 6 O at 1.81–2.12 Å
   C: 3 O at 1.24–1.32 Å
   O: 0 to 3 Co at 1.81–2.12 Å, 0 to 1 C at 1.24–1.32 Å, 0 to 2 Li at 1.91–2.16 Å

3) P1, 145.6 Å³ per formula unit, relative energy 55.9 kJ/mol; a = 7.400 Å, b = 8.206 Å, c = 8.274 Å, α = 60.5 °, β = 89.3 °, γ = 87.4 °
   Li: 4 to 5 O at 1.87–2.39 Å
   Co: 4 to 5 O at 1.69–2.44 Å
   C: 3 O at 1.26–1.30 Å
   O: 1 to 2 Co at 1.69–2.44 Å, 0 to 1 Li at 1.87–2.39 Å, 0 to 1 C at 1.26–1.30 Å

* * *

LiCo2CuO6 polymorphs (±6 kJ/mol)

a) C2/m, 97.3 Å³ per formula unit, energy above the lowest 0.0 kJ/mol; a = 12.147 Å, b = 2.772 Å, c = 5.866 Å, β = 99.9 °
   Li: 6 O at 2.01–2.20 Å
   Co: 6 O at 1.80–1.91 Å
   Cu: 6 O at 1.89–2.34 Å
   O: 1 to 3 Co at 1.80–1.91 Å, 0 to 2 Cu at 1.89–2.34 Å, 0 to 2 Li at 2.01–2.20 Å
b) Cm, 97.4 Å³ per formula unit, energy above the lowest 15.5 kJ/mol; a = 12.858 Å, b = 2.767 Å, c = 5.603 Å, β = 102.3 °
   Li: 6 O at 2.07–2.20 Å
   Co: 6 O at 1.83–1.91 Å
   Cu: 6 O at 1.85–2.31 Å
   O: 1 to 3 Co at 1.83–1.91 Å, 0 to 2 Li at 2.07–2.20 Å, 0 to 2 Cu at 1.85–2.31 Å